Relaxed crystal structures (computed, ±5 kJ/mol per atom)

NaAlB14
Space group Imma (No. 74), 64 atoms in the conventional cell
Cell: a = 5.829 Å, b = 10.407 Å, c = 8.186 Å
Na ×4 at 0.0000 0.2500 0.3475
Al ×4 at 0.7500 0.2500 0.7500
B ×16 at 0.1602 0.9398 0.8367
B ×16 at 0.2502 0.0793 0.5440
B ×8 at 0.5000 0.0856 0.6675
B ×8 at 0.0000 0.6479 0.3758
B ×8 at 0.5000 0.1662 0.4676
Volume 124.1 Å³ per formula unit, formation energy -243 kJ/mol

---

CaEuFeHfO6
Space group P1 (No. 1), 10 atoms in the conventional cell
Cell: a = 5.533 Å, b = 5.542 Å, c = 5.553 Å, α = 60.61 °, β = 60.57 °, γ = 60.32 °
Ca ×1 at 0.2447 0.2586 0.2290
Eu ×1 at 0.7360 0.7596 0.7759
Hf ×1 at 0.4975 0.4997 0.5019
Fe ×1 at 0.0006 0.0029 0.9989
O ×1 at 0.3088 0.8124 0.1848
O ×1 at 0.6970 0.1833 0.8116
O ×1 at 0.1781 0.6948 0.8113
O ×1 at 0.8084 0.3186 0.1738
O ×1 at 0.2686 0.2263 0.6481
O ×1 at 0.7603 0.7438 0.3647
Volume 121.8 Å³ per formula unit, formation energy -3001 kJ/mol


Relaxed crystal structures (±1.2 kcal/mol per atom)

### CeY3S6
Space group P2_1/m (No. 11), 20 atoms in the conventional cell
Cell: a = 11.007 Å, b = 3.970 Å, c = 11.292 Å, β = 108.66 °
Ce ×2 at 0.0492 0.7500 0.1944; neighbours 8 S at 2.90–3.04 Å
Y ×2 at 0.6802 0.7500 0.0017; neighbours 7 S at 2.69–2.91 Å
Y ×2 at 0.1614 0.7500 0.5865; neighbours 6 S at 2.65–2.78 Å
Y ×2 at 0.4408 0.7500 0.3324; neighbours 6 S at 2.65–2.76 Å
S ×2 at 0.3946 0.7500 0.5583; neighbours 4 Y at 2.69–2.76 Å
S ×2 at 0.8052 0.7500 0.2510; neighbours 3 Y at 2.65–2.71 Å, 1 Ce at 2.95 Å
S ×2 at 0.4794 0.7500 0.1122; neighbours 4 Y at 2.65–2.86 Å
S ×2 at 0.1184 0.7500 0.9637; neighbours 3 Ce at 2.90–2.94 Å, 2 Y at 2.91 Å
S ×2 at 0.7356 0.7500 0.7725; neighbours 3 Y at 2.76–2.84 Å, 2 Ce at 3.02 Å
S ×2 at 0.9173 0.7500 0.5941; neighbours 3 Y at 2.72–2.78 Å, 2 Ce at 3.04 Å
Volume 233.7 Å³ per formula unit, formation energy −567 kcal/mol

### LiNiTi2P2O10
Space group P2_1 (No. 4), 32 atoms in the conventional cell
Cell: a = 6.456 Å, b = 7.300 Å, c = 7.298 Å, β = 90.35 °
Li ×2 at 0.0092 0.5007 0.2587; neighbours 6 O at 2.00–2.25 Å
Ti ×2 at 0.2448 0.7821 0.0925; neighbours 6 O at 1.76–2.13 Å
Ti ×2 at 0.2479 0.7206 0.5876; neighbours 6 O at 1.85–2.20 Å
Ni ×2 at 0.4985 0.5016 0.2489; neighbours 6 O at 2.02–2.13 Å
P ×2 at 0.2491 0.3654 0.8775; neighbours 4 O at 1.50–1.55 Å
P ×2 at 0.2503 0.1353 0.3763; neighbours 4 O at 1.51–1.54 Å
O ×2 at 0.0555 0.2430 0.8933; neighbours 1 P at 1.54 Å, 1 Ti at 1.96 Å, 1 Li at 2.13 Å
O ×2 at 0.0599 0.2561 0.3737; neighbours 1 P at 1.51 Å, 1 Li at 2.00 Å, 1 Ti at 2.03 Å
O ×2 at 0.2625 0.8479 0.8609; neighbours 2 Ti at 1.76–2.20 Å, 1 Ni at 2.07 Å, 1 Li at 2.25 Å
O ×2 at 0.2500 0.0113 0.2050; neighbours 1 P at 1.54 Å, 1 Ti at 1.86 Å
O ×2 at 0.2606 0.6555 0.3435; neighbours 2 Ti at 1.85–2.05 Å, 1 Ni at 2.03 Å, 1 Li at 2.07 Å
O ×2 at 0.2440 0.4727 0.7028; neighbours 1 P at 1.50 Å, 1 Ti at 2.00 Å
O ×2 at 0.2611 0.4941 0.0465; neighbours 1 P at 1.55 Å, 1 Ni at 2.12 Å, 1 Ti at 2.13 Å, 1 Li at 2.25 Å
O ×2 at 0.2607 0.0156 0.5502; neighbours 1 P at 1.54 Å, 1 Ni at 2.13 Å, 1 Ti at 2.17 Å, 1 Li at 2.24 Å
O ×2 at 0.4402 0.2386 0.8865; neighbours 1 P at 1.54 Å, 1 Ni at 2.03 Å, 1 Ti at 2.06 Å
O ×2 at 0.4403 0.2593 0.3708; neighbours 1 P at 1.53 Å, 1 Ni at 2.02 Å, 1 Ti at 2.05 Å
Volume 172.0 Å³ per formula unit, formation energy −990 kcal/mol

### KLiDy2Mo4O16
Space group C2/c (No. 15), 96 atoms in the conventional cell
Cell: a = 5.178 Å, b = 12.534 Å, c = 19.245 Å, β = 93.00 °
K ×4 at 0.5000 0.0330 0.7500; neighbours 10 O at 2.65–3.11 Å
Li ×4 at 0.5000 0.3148 0.7500; neighbours 4 O at 2.00–2.04 Å
Dy ×8 at 0.4988 0.1472 0.5324; neighbours 8 O at 2.28–2.46 Å
Mo ×8 at 0.5140 0.4386 0.5929; neighbours 5 O at 1.73–2.51 Å
Mo ×8 at 0.0067 0.2446 0.6487; neighbours 4 O at 1.73–1.85 Å
O ×8 at 0.6606 0.3312 0.5430; neighbours 1 Mo at 1.84 Å, 2 Dy at 2.36–2.46 Å
O ×8 at 0.8632 0.3629 0.6734; neighbours 2 Mo at 1.74–2.51 Å, 1 K at 2.67 Å
O ×8 at 0.7608 0.4816 0.9628; neighbours 1 Mo at 1.82 Å, 2 Dy at 2.40–2.42 Å
O ×8 at 0.8232 0.2628 0.9324; neighbours 1 Mo at 1.85 Å, 2 Dy at 2.34–2.37 Å
O ×8 at 0.6174 0.4111 0.8284; neighbours 1 Mo at 1.73 Å, 1 Li at 2.00 Å, 1 K at 2.97 Å
O ×8 at 0.7248 0.4523 0.1028; neighbours 1 Mo at 1.75 Å, 1 Dy at 2.37 Å, 1 K at 3.11 Å
O ×8 at 0.7505 0.1512 0.6331; neighbours 1 Mo at 1.78 Å, 1 Dy at 2.28 Å, 1 K at 3.04 Å
O ×8 at 0.7702 0.2062 0.7858; neighbours 1 Mo at 1.73 Å, 1 Li at 2.04 Å, 1 K at 2.65 Å
Volume 311.8 Å³ per formula unit, formation energy −1415 kcal/mol

### Eu8Ni18P11
Space group P-6m2 (No. 187), 74 atoms in the conventional cell
Cell: a = 18.133 Å, c = 3.861 Å
Eu ×3 at 0.8571 0.7143 0.0000; neighbours 10 Ni at 2.94–3.09 Å, 8 P at 2.94–3.71 Å, 4 Eu at 3.86–3.89 Å
Eu ×3 at 0.0726 0.1452 0.0000; neighbours 7 P at 2.96–3.64 Å, 8 Ni at 2.99–3.09 Å, 6 Eu at 3.86–3.95 Å
Eu ×3 at 0.5535 0.1070 0.5000; neighbours 12 Ni at 2.91–3.14 Å, 6 P at 3.04–3.67 Å, 4 Eu at 3.86–4.03 Å
Eu ×6 at 0.5502 0.8830 0.5000; neighbours 7 P at 2.95–3.66 Å, 8 Ni at 2.96–3.09 Å, 6 Eu at 3.86–4.03 Å
Eu ×1 at 0.3333 0.6667 0.5000; neighbours 6 P at 2.98 Å, 6 Ni at 3.00 Å, 8 Eu at 3.86–3.93 Å
Ni ×3 at 0.6230 0.2460 0.0000; neighbours 8 Ni at 2.37–2.49 Å, 2 Eu at 2.91 Å
Ni ×6 at 0.7036 0.9607 0.0000; neighbours 4 P at 2.30–2.34 Å, 4 Ni at 2.73–2.76 Å, 4 Eu at 3.08 Å
Ni ×6 at 0.3636 0.2967 0.5000; neighbours 4 P at 2.31–2.33 Å, 4 Ni at 2.65–2.73 Å, 4 Eu at 3.09–3.14 Å
Ni ×3 at 0.1490 0.2980 0.5000; neighbours 4 P at 2.29–2.32 Å, 4 Ni at 2.76 Å, 4 Eu at 3.08 Å
Ni ×3 at 0.9275 0.8551 0.5000; neighbours 3 P at 2.26 Å, 6 Eu at 2.94–2.99 Å
Ni ×3 at 0.2602 0.5204 0.0000; neighbours 3 P at 2.26–2.28 Å, 6 Eu at 2.96–3.00 Å
Ni ×6 at 0.4642 0.2982 0.0000; neighbours 3 P at 2.22–2.35 Å, 6 Ni at 2.40–2.76 Å, 3 Eu at 3.04 Å
Ni ×3 at 0.7179 0.4359 0.5000; neighbours 1 P at 2.16 Å, 10 Ni at 2.45–2.79 Å, 2 Eu at 3.08 Å
Ni ×3 at 0.4785 0.9569 0.0000; neighbours 3 P at 2.23–2.29 Å, 6 Eu at 2.99–3.05 Å
P ×1 at 0.0000 0.0000 0.5000; neighbours 3 Ni at 2.28 Å, 6 Eu at 2.99 Å
P ×3 at 0.1884 0.3768 0.0000; neighbours 5 Ni at 2.26–2.34 Å, 5 Eu at 2.98–3.64 Å
P ×6 at 0.7834 0.9987 0.5000; neighbours 5 Ni at 2.26–2.33 Å, 5 Eu at 2.96–3.66 Å
P ×3 at 0.7867 0.5733 0.5000; neighbours 7 Ni at 2.16–2.35 Å, 4 Eu at 2.94–3.67 Å
P ×6 at 0.4045 0.3793 0.0000; neighbours 5 Ni at 2.22–2.33 Å, 5 Eu at 2.95–3.71 Å
P ×3 at 0.4056 0.8112 0.0000; neighbours 3 Ni at 2.28 Å, 6 Eu at 2.98 Å
Volume 549.7 Å³ per formula unit, formation energy −700 kcal/mol

### TbFe10Mo2N
Space group Immm (No. 71), 28 atoms in the conventional cell
Cell: a = 4.792 Å, b = 8.617 Å, c = 8.678 Å
Tb ×2 at 0.0000 0.0000 0.0000; neighbours 2 N at 2.40 Å, 18 Fe at 3.07–3.28 Å, 2 Mo at 3.11 Å
Fe ×4 at 0.0000 0.5000 0.7206; neighbours 1 N at 1.91 Å, 8 Fe at 2.48–2.71 Å, 2 Mo at 2.71 Å, 2 Tb at 3.07 Å
Fe ×4 at 0.5000 0.7775 0.0000; neighbours 1 N at 1.92 Å, 8 Fe at 2.49–2.71 Å, 2 Mo at 2.68 Å, 2 Tb at 3.07 Å
Fe ×8 at 0.2500 0.2500 0.2500; neighbours 8 Fe at 2.40–2.64 Å, 2 Mo at 2.66 Å, 2 Tb at 3.28 Å
Fe ×4 at 0.5000 0.5000 0.1405; neighbours 9 Fe at 2.44–2.68 Å, 4 Mo at 2.94 Å, 1 Tb at 3.12 Å
Mo ×4 at 0.0000 0.3607 0.0000; neighbours 1 Mo at 2.40 Å, 12 Fe at 2.66–2.94 Å, 1 Tb at 3.11 Å
N ×2 at 0.5000 0.0000 0.0000; neighbours 4 Fe at 1.91 Å, 2 Tb at 2.40 Å
Volume 179.2 Å³ per formula unit, formation energy −28 kcal/mol

### BaSrSm4O8
Space group Pmc2_1 (No. 26), 28 atoms in the conventional cell
Cell: a = 3.514 Å, b = 12.202 Å, c = 10.287 Å
Ba ×2 at 0.5000 0.6013 0.7507; neighbours 8 O at 2.73–2.92 Å
Sr ×2 at 0.0000 0.8967 0.2537; neighbours 8 O at 2.64–3.09 Å
Sm ×2 at 0.5000 0.6436 0.0828; neighbours 6 O at 2.32–2.37 Å
Sm ×2 at 0.0000 0.8660 0.9207; neighbours 6 O at 2.26–2.40 Å
Sm ×2 at 0.5000 0.1360 0.0748; neighbours 6 O at 2.25–2.41 Å
Sm ×2 at 0.0000 0.3599 0.9244; neighbours 6 O at 2.29–2.42 Å
O ×2 at 0.5000 0.4678 0.9867; neighbours 3 Sm at 2.29–2.36 Å, 2 Ba at 2.84–2.92 Å
O ×2 at 0.0000 0.0376 0.0038; neighbours 3 Sm at 2.25 Å, 2 Sr at 2.69–3.09 Å
O ×2 at 0.5000 0.7690 0.3710; neighbours 3 Sm at 2.40–2.42 Å, 2 Sr at 2.64 Å
O ×2 at 0.0000 0.7356 0.6238; neighbours 3 Sm at 2.36–2.41 Å, 2 Ba at 2.73 Å
O ×2 at 0.5000 0.0687 0.2855; neighbours 3 Sm at 2.32–2.38 Å, 2 Sr at 2.76 Å
O ×2 at 0.0000 0.4201 0.7131; neighbours 3 Sm at 2.29–2.34 Å, 2 Ba at 2.85 Å
O ×2 at 0.5000 0.8339 0.0756; neighbours 3 Sm at 2.32–2.40 Å, 2 Sr at 2.65 Å
O ×2 at 0.0000 0.6782 0.9335; neighbours 3 Sm at 2.29–2.37 Å, 2 Ba at 2.74 Å
Volume 220.5 Å³ per formula unit, formation energy −1146 kcal/mol

### CH9N9
Space group P-1 (No. 2), 38 atoms in the conventional cell
Cell: a = 4.520 Å, b = 8.479 Å, c = 9.258 Å, α = 108.51 °, β = 94.31 °, γ = 103.41 °
H ×2 at 0.1557 0.6169 0.9396; neighbours 1 N at 1.02 Å
H ×2 at 0.2389 0.8089 0.0744; neighbours 1 N at 1.02 Å
H ×2 at 0.4698 0.8412 0.8748; neighbours 1 N at 1.02 Å
H ×2 at 0.7447 0.8427 0.0027; neighbours 1 N at 1.01 Å
H ×2 at 0.9476 0.5211 0.6585; neighbours 1 N at 1.02 Å
H ×2 at 0.8924 0.3191 0.6508; neighbours 1 N at 1.02 Å
H ×2 at 0.5809 0.5617 0.8054; neighbours 1 N at 1.05 Å
H ×2 at 0.4355 0.3662 0.6550; neighbours 1 N at 1.04 Å
H ×2 at 0.5675 0.3727 0.8358; neighbours 1 N at 1.05 Å
C ×2 at 0.7622 0.9468 0.6129; neighbours 3 N at 1.34–1.40 Å
N ×2 at 0.5900 0.0426 0.5627; neighbours 1 N at 1.26 Å, 1 C at 1.40 Å
N ×2 at 0.7713 0.7849 0.5393; neighbours 1 N at 1.33 Å, 1 C at 1.34 Å
N ×2 at 0.9747 0.7565 0.6333; neighbours 2 N at 1.32 Å
N ×2 at 0.0821 0.8957 0.7580; neighbours 2 N at 1.32 Å
N ×2 at 0.9523 0.0189 0.7481; neighbours 1 N at 1.33 Å, 1 C at 1.34 Å
N ×2 at 0.3294 0.7115 0.0177; neighbours 2 H at 1.02 Å, 1 N at 1.44 Å
N ×2 at 0.5507 0.7672 0.9275; neighbours 2 H at 1.01 Å, 1 N at 1.44 Å
N ×2 at 0.9044 0.4409 0.7211; neighbours 2 H at 1.02 Å, 1 N at 1.44 Å
N ×2 at 0.5960 0.4345 0.7541; neighbours 3 H at 1.04–1.05 Å, 1 N at 1.44 Å
Volume 161.5 Å³ per formula unit, formation energy 55 kcal/mol

### Li2NiP2O7
Space group P2_1/c (No. 14), 48 atoms in the conventional cell
Cell: a = 4.966 Å, b = 13.160 Å, c = 9.083 Å, β = 120.52 °
Li ×4 at 0.0424 0.1051 0.3659; neighbours 5 O at 1.94–2.48 Å
Li ×4 at 0.5765 0.6992 0.3315; neighbours 4 O at 1.88–1.99 Å
Ni ×4 at 0.9709 0.8378 0.2615; neighbours 5 O at 2.01–2.08 Å
P ×4 at 0.2676 0.6759 0.5307; neighbours 4 O at 1.52–1.59 Å
P ×4 at 0.5218 0.0265 0.7236; neighbours 4 O at 1.49–1.64 Å
O ×4 at 0.2212 0.9671 0.3215; neighbours 1 P at 1.53 Å, 1 Ni at 2.01 Å, 1 Li at 2.15 Å
O ×4 at 0.3026 0.5581 0.5744; neighbours 2 P at 1.59–1.64 Å
O ×4 at 0.2662 0.1065 0.6283; neighbours 1 P at 1.53 Å, 1 Ni at 2.03 Å, 1 Li at 2.06 Å
O ×4 at 0.2074 0.7271 0.6609; neighbours 1 P at 1.52 Å, 2 Li at 1.95–2.48 Å, 1 Ni at 2.01 Å
O ×4 at 0.4249 0.2913 0.4532; neighbours 1 P at 1.52 Å, 1 Li at 1.96 Å, 1 Ni at 2.04 Å
O ×4 at 0.9933 0.6910 0.3505; neighbours 1 P at 1.52 Å, 2 Li at 1.99–2.19 Å, 1 Ni at 2.08 Å
O ×4 at 0.6050 0.0771 0.2843; neighbours 1 P at 1.49 Å, 2 Li at 1.88–1.94 Å
Volume 127.8 Å³ per formula unit, formation energy −663 kcal/mol